# Relaxed crystal structures (computed, machine-learned potential, ±3 kJ/mol per atom)

Li2CuF5
Space group Pbam (No. 55), 16 atoms in the conventional cell
Cell: a = 7.235 Å, b = 8.373 Å, c = 2.837 Å
Li ×4 at 0.4288 0.8618 0.0000
Cu ×2 at 0.0000 0.0000 0.5000
F ×2 at 0.5000 0.0000 0.5000
F ×4 at 0.1560 0.9347 0.0000
F ×4 at 0.8956 0.7999 0.5000
Volume 85.9 Å³ per formula unit, formation energy -1751 kJ/mol

LiCu2F5
Space group Cmcm (No. 63), 32 atoms in the conventional cell
Cell: a = 3.785 Å, b = 10.243 Å, c = 9.771 Å
Li ×4 at 0.5000 0.3068 0.7500
Cu ×8 at 0.5000 0.3669 0.4286
F ×8 at 0.5000 0.4277 0.6101
F ×8 at 0.5000 0.1660 0.5729
F ×4 at 0.5000 0.2844 0.2500
Volume 94.7 Å³ per formula unit, formation energy -1659 kJ/mol

LiCu3F10
Space group Pc (No. 7), 28 atoms in the conventional cell
Cell: a = 3.726 Å, b = 7.433 Å, c = 13.429 Å, β = 95.39 °
Li ×2 at 0.6457 0.7257 0.4087
Cu ×2 at 0.0452 0.6518 0.0526
Cu ×2 at 0.0703 0.4562 0.3009
Cu ×2 at 0.9334 0.1426 0.1029
F ×2 at 0.1236 0.6670 0.3739
F ×2 at 0.0699 0.5972 0.1868
F ×2 at 0.0029 0.2350 0.2293
F ×2 at 0.8690 0.0498 0.9813
F ×2 at 0.8869 0.3570 0.0454
F ×2 at 0.9677 0.9265 0.1525
F ×2 at 0.0480 0.3125 0.4162
F ×2 at 0.5435 0.6632 0.0529
F ×2 at 0.5729 0.4705 0.3056
F ×2 at 0.4324 0.1454 0.1017
Volume 185.1 Å³ per formula unit, formation energy -2055 kJ/mol

LiCu3F10
Space group P2_1/m (No. 11), 28 atoms in the conventional cell
Cell: a = 6.154 Å, b = 7.146 Å, c = 8.022 Å, β = 97.24 °
Li ×2 at 0.8802 0.2500 0.8319
Cu ×2 at 0.5000 0.0000 0.0000
Cu ×4 at 0.2274 0.0041 0.5756
F ×2 at 0.5273 0.7500 0.9312
F ×2 at 0.5000 0.0000 0.5000
F ×4 at 0.3481 0.0665 0.7893
F ×4 at 0.2413 0.9499 0.0748
F ×2 at 0.2189 0.2500 0.5031
F ×2 at 0.2315 0.7500 0.6320
F ×4 at 0.9409 0.0488 0.6359
Volume 175.0 Å³ per formula unit, formation energy -2129 kJ/mol